Relaxed crystal structures (calculated, machine-learned potential, ±0.7 kcal/mol per atom)

Ni2P2O7
Space group P2_1/c (No. 14), 22 atoms in the conventional cell
Cell: a = 4.446 Å, b = 9.848 Å, c = 5.177 Å, β = 97.34 °
Ni ×4; neighbours 6 O at 2.02–2.17 Å
P ×4; neighbours 4 O at 1.52–1.55 Å
O ×2; neighbours 2 P at 1.55 Å
O ×4; neighbours 1 P at 1.52 Å, 2 Ni at 2.02–2.09 Å
O ×4; neighbours 1 P at 1.52 Å, 2 Ni at 2.02–2.15 Å
O ×4; neighbours 1 P at 1.52 Å, 2 Ni at 2.04–2.17 Å
Volume 112.4 Å³ per formula unit, formation energy -542 kcal/mol

NiPO5
Space group P1 (No. 1), 14 atoms in the conventional cell
Cell: a = 4.750 Å, b = 5.542 Å, c = 7.528 Å, α = 68.77 °, β = 80.01 °, γ = 89.98 °
Ni ×1; neighbours 6 O at 1.77–2.12 Å
Ni ×1; neighbours 6 O at 1.76–2.13 Å
P ×1; neighbours 4 O at 1.49–1.61 Å
P ×1; neighbours 4 O at 1.48–1.63 Å
O ×1; neighbours 1 O at 1.46 Å, 1 P at 1.61 Å
O ×1; neighbours 1 O at 1.46 Å, 1 P at 1.63 Å
O ×1; neighbours 1 Ni at 1.76 Å
O ×1; neighbours 1 Ni at 1.77 Å
O ×1; neighbours 1 P at 1.54 Å, 2 Ni at 2.05–2.13 Å
O ×1; neighbours 1 P at 1.54 Å, 2 Ni at 2.05–2.12 Å
O ×1; neighbours 1 P at 1.54 Å, 2 Ni at 2.05–2.13 Å
O ×1; neighbours 1 P at 1.54 Å, 2 Ni at 2.05–2.12 Å
O ×1; neighbours 1 P at 1.49 Å, 1 Ni at 1.97 Å
O ×1; neighbours 1 P at 1.48 Å, 1 Ni at 1.98 Å
Volume 90.8 Å³ per formula unit, formation energy -198 kcal/mol

NiP2O10
Space group P2_1/c (No. 14), 26 atoms in the conventional cell
Cell: a = 5.322 Å, b = 9.161 Å, c = 9.007 Å, β = 124.09 °
Ni ×2; neighbours 6 O at 1.99–2.07 Å
P ×4; neighbours 4 O at 1.47–1.70 Å
O ×4; neighbours 1 O at 1.32 Å, 1 P at 1.70 Å
O ×4; neighbours 1 P at 1.55 Å
O ×4; neighbours 1 P at 1.48 Å, 1 Ni at 2.00 Å
O ×4; neighbours 1 O at 1.32 Å, 1 Ni at 2.07 Å
O ×4; neighbours 1 P at 1.47 Å, 1 Ni at 1.99 Å
Volume 181.8 Å³ per formula unit, formation energy -319 kcal/mol

Ni2P3O10
Space group P-1 (No. 2), 30 atoms in the conventional cell
Cell: a = 4.541 Å, b = 8.290 Å, c = 8.701 Å, α = 89.84 °, β = 83.16 °, γ = 88.92 °
Ni ×2; neighbours 6 O at 1.95–2.17 Å
Ni ×2; neighbours 6 O at 1.83–2.21 Å
P ×2; neighbours 4 O at 1.51–1.56 Å
P ×2; neighbours 4 O at 1.48–1.58 Å
P ×2; neighbours 4 O at 1.47–1.59 Å
O ×2; neighbours 2 P at 1.57 Å
O ×2; neighbours 1 P at 1.47 Å, 1 Ni at 1.95 Å
O ×2; neighbours 1 P at 1.49 Å, 1 Ni at 1.87 Å
O ×2; neighbours 1 P at 1.53 Å, 2 Ni at 2.01 Å
O ×2; neighbours 1 P at 1.54 Å, 2 Ni at 1.95–2.21 Å
O ×2; neighbours 1 P at 1.51 Å, 2 Ni at 2.05–2.14 Å
O ×2; neighbours 1 P at 1.55 Å, 2 Ni at 1.89–2.17 Å
O ×2; neighbours 1 P at 1.48 Å, 1 Ni at 2.00 Å
O ×2; neighbours 1 P at 1.56 Å, 1 Ni at 1.83 Å
O ×2; neighbours 2 P at 1.56–1.59 Å
Volume 162.6 Å³ per formula unit, formation energy -706 kcal/mol

NiPO4
Space group Pbcm (No. 57), 48 atoms in the conventional cell
Cell: a = 7.222 Å, b = 8.907 Å, c = 9.671 Å
Ni ×8; neighbours 6 O at 1.99–2.25 Å
P ×4; neighbours 3 O at 1.44–1.49 Å
P ×4; neighbours 3 O at 1.53–1.56 Å
O ×8; neighbours 1 O at 1.32 Å, 1 Ni at 1.99 Å
O ×8; neighbours 1 P at 1.49 Å, 2 Ni at 2.06–2.25 Å
O ×4; neighbours 1 P at 1.44 Å
O ×8; neighbours 1 P at 1.53 Å, 2 Ni at 2.01–2.10 Å
O ×4; neighbours 1 P at 1.56 Å, 2 Ni at 2.03 Å
Volume 77.8 Å³ per formula unit, formation energy -190 kcal/mol

NiP2O7
Space group C2 (No. 5), 20 atoms in the conventional cell
Cell: a = 6.293 Å, b = 7.600 Å, c = 4.324 Å, β = 103.67 °
Ni ×2; neighbours 6 O at 1.83–1.89 Å
P ×4; neighbours 4 O at 1.49–1.58 Å
O ×4; neighbours 1 P at 1.56 Å, 1 Ni at 1.83 Å
O ×4; neighbours 1 P at 1.49 Å, 1 Ni at 1.89 Å
O ×4; neighbours 1 P at 1.52 Å, 1 Ni at 1.86 Å
O ×2; neighbours 2 P at 1.58 Å
Volume 100.5 Å³ per formula unit, formation energy -411 kcal/mol

NiPO4
Space group Pna2_1 (No. 33), 24 atoms in the conventional cell
Cell: a = 9.908 Å, b = 4.876 Å, c = 6.784 Å
Ni ×4; neighbours 4 O at 1.82 Å
P ×4; neighbours 4 O at 1.53 Å
O ×4; neighbours 1 P at 1.53 Å, 1 Ni at 1.82 Å
O ×4; neighbours 1 P at 1.53 Å, 1 Ni at 1.83 Å
O ×4; neighbours 1 P at 1.53 Å, 1 Ni at 1.83 Å
O ×4; neighbours 1 P at 1.54 Å, 1 Ni at 1.83 Å
Volume 81.9 Å³ per formula unit, formation energy -238 kcal/mol

NiP4O12
Space group C2/c (No. 15), 68 atoms in the conventional cell
Cell: a = 11.097 Å, b = 8.586 Å, c = 9.314 Å, β = 114.07 °
Ni ×4; neighbours 6 O at 1.86–2.04 Å
P ×8; neighbours 4 O at 1.46–1.60 Å
P ×8; neighbours 4 O at 1.50–1.58 Å
O ×8; neighbours 1 P at 1.46 Å, 1 Ni at 2.04 Å
O ×8; neighbours 1 P at 1.51 Å
O ×8; neighbours 1 P at 1.50 Å, 1 Ni at 1.86 Å
O ×8; neighbours 1 P at 1.50 Å, 1 Ni at 1.91 Å
O ×8; neighbours 2 P at 1.58 Å
O ×8; neighbours 2 P at 1.58–1.60 Å
Volume 202.6 Å³ per formula unit, formation energy -763 kcal/mol